# Polymorphs of Nd3In (computed, from a machine-learned potential, ±7 meV/atom)

a) Pm-3m, 116.5 Å³ per formula unit, relative energy 0 meV/atom; a = 4.884 Å
   Nd (0.500, 0.000, 0.000): 4 In at 3.45 Å, 14 Nd at 3.45–4.88 Å
   In (0.500, 0.500, 0.500): 12 Nd at 3.45 Å
b) P6_3/mmc, 117.1 Å³ per formula unit, relative energy 12 meV/atom; a = 6.963 Å, c = 5.577 Å
   Nd (0.175, 0.349, 0.250): 12 Nd at 3.32–4.82 Å, 4 In at 3.38–3.48 Å
   In (0.333, 0.667, 0.750): 12 Nd at 3.38–3.48 Å


# Polymorphs of Nd2CuIn3

A) P3m1, 146.1 Å³ per formula unit, relative energy 0 meV/atom; a = 4.717 Å, c = 7.580 Å
   Nd (0.000, 0.000, 0.728): 3 Cu at 3.07 Å, 9 In at 3.17–3.64 Å, 8 Nd at 3.53–4.72 Å
   Nd (0.000, 0.000, 0.263): 9 In at 3.18–3.65 Å, 3 Cu at 3.44 Å, 8 Nd at 3.53–4.72 Å
   In (0.333, 0.667, 0.482): 3 Cu at 2.76 Å, 6 Nd at 3.19–3.30 Å, 1 In at 3.31 Å
   In (0.333, 0.667, 0.045): 4 In at 2.83–3.31 Å, 6 Nd at 3.18–3.64 Å
   In (0.667, 0.333, 0.942): 3 In at 2.83 Å, 1 Cu at 3.05 Å, 6 Nd at 3.17–3.65 Å
   Cu (0.667, 0.333, 0.540): 4 In at 2.76–3.05 Å, 6 Nd at 3.07–3.44 Å
B) Pmm2, 145.0 Å³ per formula unit, relative energy 7 meV/atom; a = 3.706 Å, b = 4.744 Å, c = 8.248 Å
   Nd (0.500, 0.500, 0.010): 2 Cu at 3.21 Å, 10 In at 3.32–3.50 Å, 8 Nd at 3.71–4.88 Å
   Nd (0.500, 0.000, 0.494): 8 In at 3.18–3.38 Å, 4 Cu at 3.30 Å, 8 Nd at 3.71–4.88 Å
   In (0.000, 0.000, 0.836): 3 In at 2.83–2.84 Å, 6 Nd at 3.34–3.38 Å
   In (0.000, 0.000, 0.181): 2 Cu at 2.67 Å, 1 In at 2.84 Å, 6 Nd at 3.18–3.32 Å
   In (0.000, 0.500, 0.650): 1 Cu at 2.65 Å, 2 In at 2.83 Å, 6 Nd at 3.27–3.50 Å
   Cu (0.000, 0.500, 0.329): 3 In at 2.65–2.67 Å, 6 Nd at 3.21–3.30 Å


# Polymorphs of Nd3InN (±3 kJ/mol)

1) Pm-3m, 121.3 Å³ per formula unit, energy above the lowest 0.0 kJ/mol; a = 4.951 Å
   Nd (0.000, 0.000, 0.500): 2 N at 2.48 Å, 4 In at 3.50 Å, 8 Nd at 3.50 Å
   In (0.500, 0.500, 0.500): 12 Nd at 3.50 Å
   N (0.000, 0.000, 0.000): 6 Nd at 2.48 Å

2) Imm2, 129.5 Å³ per formula unit, energy above the lowest 102.8 kJ/mol; a = 4.257 Å, b = 5.127 Å, c = 11.871 Å
   Nd (0.000, 0.000, 0.020): 2 N at 2.58 Å, 4 In at 3.36–4.21 Å, 8 Nd at 3.41–4.03 Å
   Nd (0.000, 0.500, 0.233): 1 N at 2.21 Å, 4 In at 3.33 Å, 8 Nd at 3.59–4.03 Å
   Nd (0.500, 0.500, 0.961): 2 N at 2.36 Å, 4 In at 3.39–4.18 Å, 8 Nd at 3.41–3.86 Å
   In (0.500, 0.000, 0.239): 12 Nd at 3.33–4.21 Å
   N (0.000, 0.500, 0.046): 5 Nd at 2.21–2.58 Å


# Polymorphs of NdInO3

a) Pnma, 66.7 Å³ per formula unit, relative energy 0.0 kJ/mol; a = 5.895 Å, b = 8.086 Å, c = 5.600 Å
   Nd (0.562, 0.750, 0.981): 8 O at 2.31–2.91 Å
   In (0.500, 0.500, 0.500): 6 O at 2.14–2.16 Å
   O (0.554, 0.250, 0.625): 2 In at 2.16 Å, 2 Nd at 2.31–2.40 Å
   O (0.694, 0.065, 0.190): 2 In at 2.14–2.16 Å, 3 Nd at 2.34–2.91 Å

b) R3, 71.0 Å³ per formula unit, relative energy 98.1 kJ/mol; a = 5.585 Å, c = 7.891 Å
   Nd (0.333, 0.667, 0.588): 6 O at 2.38–2.41 Å
   In (0.333, 0.667, 0.163): 6 O at 2.12–2.23 Å
   O (0.613, 0.589, 0.027): 2 In at 2.12–2.23 Å, 2 Nd at 2.38–2.41 Å